Crystal structure (calculated, machine-learned potential, ±3 kJ/mol per atom)

### Na2Mg2Ti2SiS5O24
Space group P1 (No. 1), 108 atoms in the conventional cell
Cell: a = 8.518 Å, b = 8.533 Å, c = 21.807 Å, α = 89.79 °, β = 89.68 °, γ = 60.08 °
Na: neighbours 6 O at 2.24–2.80 Å
Mg: neighbours 6 O at 1.88–2.16 Å
Ti: neighbours 6 O at 1.72–2.16 Å
Si: neighbours 4 O at 1.54–1.72 Å
S: neighbours 4 O at 1.43–1.53 Å
O: neighbours 0 to 1 Si at 1.54–1.72 Å, 0 to 1 Mg at 1.88–2.16 Å, 0 to 1 S at 1.43–1.53 Å, 0 to 1 Ti at 1.72–2.16 Å, 0 to 1 Na at 2.24–2.80 Å
Volume 457.9 Å³ per formula unit, formation energy -7883 kJ/mol